## Relaxed crystal structures (calculated, from a machine-learned potential, ±5 kJ/mol per atom)

RuP2
Space group Pnnm (No. 58), 6 atoms in the conventional cell
Cell: a = 5.110 Å, b = 5.876 Å, c = 2.862 Å
P ×4 at 0.3380 0.3727 0.0000; neighbours 1 P at 2.23 Å, 3 Ru at 2.34–2.36 Å
Ru ×2 at 0.5000 0.0000 0.0000; neighbours 6 P at 2.34–2.36 Å, 2 Ru at 2.86 Å
Volume 43.0 Å³ per formula unit, formation energy -191 kJ/mol

Fe2H2CPO7
Space group P2_1/c (No. 14), 52 atoms in the conventional cell
Cell: a = 7.599 Å, b = 5.338 Å, c = 14.907 Å, β = 108.12 °
Fe ×4 at 0.5386 0.3903 0.3283; neighbours 5 O at 2.02–2.17 Å
Fe ×4 at 0.8984 0.9134 0.3160; neighbours 6 O at 2.08–2.38 Å
P ×4 at 0.0276 0.9231 0.1338; neighbours 4 O at 1.52–1.58 Å
H ×4 at 0.4034 0.0689 0.6531; neighbours 1 O at 0.98 Å
H ×4 at 0.0777 0.7346 0.5044; neighbours 1 O at 1.00 Å
C ×4 at 0.5278 0.6371 0.4966; neighbours 2 O at 1.25 Å, 1 C at 1.54 Å
O ×4 at 0.9604 0.2858 0.9395; neighbours 1 H at 1.00 Å, 1 P at 1.58 Å, 1 Fe at 2.38 Å
O ×4 at 0.6260 0.4766 0.7963; neighbours 1 H at 0.98 Å, 3 Fe at 2.02–2.17 Å
O ×4 at 0.1049 0.8650 0.9086; neighbours 1 P at 1.52 Å, 1 Fe at 2.29 Å
O ×4 at 0.9760 0.7445 0.7051; neighbours 1 P at 1.53 Å, 2 Fe at 2.10–2.13 Å
O ×4 at 0.4593 0.2743 0.9336; neighbours 1 C at 1.25 Å, 1 Fe at 2.05 Å
O ×4 at 0.2168 0.4535 0.6766; neighbours 1 P at 1.53 Å, 2 Fe at 2.06–2.16 Å
O ×4 at 0.5574 0.8049 0.9211; neighbours 1 C at 1.25 Å, 1 Fe at 2.11 Å
Volume 143.7 Å³ per formula unit, formation energy -2021 kJ/mol


## Relaxed crystal structures (±1.2 kcal/mol per atom)

### Mg3Si4
Space group Pm (No. 6), 14 atoms in the conventional cell
Cell: a = 7.446 Å, b = 3.663 Å, c = 9.941 Å, β = 103.78 °
Mg ×1 at 0.7111 0.0000 0.4006; neighbours 7 Si at 2.90–3.08 Å, 4 Mg at 3.39 Å
Mg ×1 at 0.1415 0.5000 0.0506; neighbours 8 Si at 2.70–3.05 Å, 3 Mg at 3.06–3.32 Å
Mg ×1 at 0.4022 0.5000 0.7948; neighbours 7 Si at 2.71–2.89 Å, 3 Mg at 3.00–3.30 Å
Mg ×1 at 0.7801 0.0000 0.8940; neighbours 4 Si at 2.83–2.99 Å, 4 Mg at 3.30–3.32 Å
Mg ×1 at 0.9996 0.5000 0.6493; neighbours 5 Si at 2.61–2.74 Å, 3 Mg at 3.00–3.40 Å
Mg ×1 at 0.3193 0.5000 0.3619; neighbours 8 Si at 2.68–3.13 Å, 3 Mg at 3.06–3.39 Å
Si ×1 at 0.1118 0.0000 0.4831; neighbours 2 Si at 2.38 Å, 5 Mg at 2.73–2.90 Å
Si ×1 at 0.4385 0.0000 0.5774; neighbours 3 Si at 2.36–2.39 Å, 5 Mg at 2.80–2.98 Å
Si ×1 at 0.5199 0.5000 0.1710; neighbours 3 Si at 2.37–2.42 Å, 4 Mg at 2.68–3.01 Å
Si ×1 at 0.4512 0.0000 0.0084; neighbours 3 Si at 2.42–2.45 Å, 5 Mg at 2.76–3.05 Å
Si ×1 at 0.1421 0.0000 0.8518; neighbours 1 Si at 2.45 Å, 7 Mg at 2.70–2.83 Å
Si ×1 at 0.8249 0.5000 0.1379; neighbours 3 Si at 2.37 Å, 3 Mg at 2.70–2.99 Å
Si ×1 at 0.6432 0.5000 0.6291; neighbours 2 Si at 2.36 Å, 5 Mg at 2.61–3.13 Å
Si ×1 at 0.0148 0.0000 0.2369; neighbours 3 Si at 2.38 Å, 5 Mg at 2.92–3.08 Å
Volume 131.7 Å³ per formula unit, formation energy 17 kcal/mol

---

### Fe2H6C2P2O13
Space group P2_1 (No. 4), 50 atoms in the conventional cell
Cell: a = 4.822 Å, b = 17.599 Å, c = 6.812 Å, β = 106.35 °
Fe ×2 at 0.1106 0.3484 0.3304; neighbours 6 O at 1.90–2.11 Å
Fe ×2 at 0.8889 0.6497 0.1702; neighbours 6 O at 1.90–2.10 Å
P ×2 at 0.7478 0.3125 0.6433; neighbours 1 H at 1.39 Å, 3 O at 1.52–1.54 Å
P ×2 at 0.2523 0.6856 0.8567; neighbours 1 H at 1.39 Å, 3 O at 1.52–1.54 Å
H ×2 at 0.3310 0.2954 0.0480; neighbours 1 O at 0.98 Å
H ×2 at 0.6693 0.7022 0.4532; neighbours 1 O at 0.98 Å
H ×2 at 0.4457 0.3785 0.0940; neighbours 1 O at 0.98 Å
H ×2 at 0.5526 0.6193 0.4063; neighbours 1 O at 0.98 Å
H ×2 at 0.7098 0.3524 0.8095; neighbours 1 P at 1.39 Å
H ×2 at 0.2910 0.6452 0.6916; neighbours 1 P at 1.39 Å
C ×2 at 0.8484 0.4898 0.1798; neighbours 2 O at 1.25 Å, 1 C at 1.54 Å
C ×2 at 0.1508 0.5080 0.3199; neighbours 2 O at 1.25 Å, 1 C at 1.54 Å
O ×2 at 0.8942 0.2602 0.2210; neighbours 1 P at 1.52 Å, 1 Fe at 1.90 Å
O ×2 at 0.1050 0.7378 0.2805; neighbours 1 P at 1.52 Å, 1 Fe at 1.90 Å
O ×2 at 0.2759 0.3464 0.0809; neighbours 2 H at 0.98 Å, 1 Fe at 2.07 Å
O ×2 at 0.7233 0.6511 0.4198; neighbours 2 H at 0.98 Å, 1 Fe at 2.07 Å
O ×2 at 0.3105 0.4531 0.3919; neighbours 1 C at 1.25 Å, 1 Fe at 2.07 Å
O ×2 at 0.6892 0.5448 0.1071; neighbours 1 C at 1.25 Å, 1 Fe at 2.07 Å
O ×2 at 0.7893 0.4206 0.1517; neighbours 1 C at 1.25 Å, 1 Fe at 2.11 Å
O ×2 at 0.2095 0.5773 0.3482; neighbours 1 C at 1.25 Å, 1 Fe at 2.10 Å
O ×2 at 0.4465 0.2948 0.5003; neighbours 1 P at 1.54 Å, 1 Fe at 1.95 Å
O ×2 at 0.5531 0.7033 0.0004; neighbours 1 P at 1.54 Å, 1 Fe at 1.95 Å
O ×2 at 0.9273 0.3632 0.5469; neighbours 1 P at 1.52 Å, 1 Fe at 1.94 Å
O ×2 at 0.0719 0.6353 0.9536; neighbours 1 P at 1.52 Å, 1 Fe at 1.94 Å
O ×2 at 0.0516 0.4974 0.7771
Volume 277.3 Å³ per formula unit, formation energy -776 kcal/mol

---

### Li3CoMnO5
Space group C2/m (No. 12), 40 atoms in the conventional cell
Cell: a = 4.868 Å, b = 14.048 Å, c = 4.957 Å, β = 108.93 °
Li ×2 at 0.0000 0.0000 0.0000; neighbours 6 O at 1.97–2.12 Å
Li ×4 at 0.5000 0.9034 0.0000; neighbours 6 O at 2.08–2.12 Å
Li ×4 at 0.0000 0.8007 0.0000; neighbours 6 O at 1.99–2.10 Å
Li ×2 at 0.5000 0.0000 0.5000; neighbours 6 O at 2.02 Å
Mn ×4 at 0.0000 0.0995 0.5000; neighbours 6 O at 1.89–1.92 Å, 1 Mn at 2.80 Å
Co ×4 at 0.5000 0.8006 0.5000; neighbours 6 O at 1.89–1.95 Å
O ×8 at 0.2473 0.1064 0.2752; neighbours 1 Mn at 1.89 Å, 1 Co at 1.89 Å, 4 Li at 1.99–2.12 Å
O ×4 at 0.7798 0.0000 0.2703; neighbours 2 Mn at 1.90 Å, 4 Li at 1.97–2.08 Å
O ×8 at 0.7578 0.8011 0.2807; neighbours 2 Co at 1.91–1.95 Å, 1 Mn at 1.92 Å, 3 Li at 2.10 Å
Volume 80.2 Å³ per formula unit, formation energy -465 kcal/mol

---

### Er2Al3Ge4
Space group Cmce (No. 64), 36 atoms in the conventional cell
Cell: a = 5.927 Å, b = 14.636 Å, c = 7.751 Å
Er ×8 at 0.0000 0.8854 0.9208; neighbours 8 Ge at 3.02–3.15 Å, 7 Al at 3.19–3.67 Å, 3 Er at 3.57–3.97 Å
Al ×4 at 0.0000 0.0000 0.5000; neighbours 6 Ge at 2.52–2.75 Å, 6 Er at 3.46–3.67 Å
Al ×8 at 0.7500 0.7151 0.7500; neighbours 5 Ge at 2.50–2.82 Å, 2 Al at 2.96 Å, 4 Er at 3.19–3.30 Å
Ge ×8 at 0.7500 0.5441 0.7500; neighbours 3 Al at 2.50–2.52 Å, 4 Er at 3.06–3.13 Å
Ge ×8 at 0.0000 0.8145 0.5548; neighbours 5 Al at 2.57–2.82 Å, 4 Er at 3.02–3.15 Å
Volume 168.1 Å³ per formula unit, formation energy -99 kcal/mol

---

### BaZn2B2O6
Space group P2_12_12_1 (No. 19), 44 atoms in the conventional cell
Cell: a = 4.905 Å, b = 9.310 Å, c = 12.060 Å
Ba ×4 at 0.9684 0.8966 0.7703; neighbours 11 O at 2.71–3.63 Å
Zn ×4 at 0.5465 0.1300 0.6048; neighbours 4 O at 1.93–1.97 Å
Zn ×4 at 0.0518 0.1579 0.9682; neighbours 4 O at 1.93–1.97 Å
B ×4 at 0.5597 0.4106 0.5076; neighbours 3 O at 1.36–1.41 Å
B ×4 at 0.5314 0.1662 0.8334; neighbours 3 O at 1.36–1.40 Å
O ×4 at 0.3789 0.2504 0.9069; neighbours 1 B at 1.40 Å, 2 Zn at 1.93–1.97 Å, 1 Ba at 3.05 Å
O ×4 at 0.1903 0.6684 0.6586; neighbours 1 B at 1.37 Å, 1 Zn at 1.94 Å, 2 Ba at 2.74–2.78 Å
O ×4 at 0.0984 0.9091 0.2527; neighbours 1 B at 1.36 Å, 1 Zn at 1.95 Å, 3 Ba at 2.80–3.39 Å
O ×4 at 0.9135 0.0601 0.5855; neighbours 1 B at 1.36 Å, 1 Zn at 1.93 Å, 2 Ba at 2.71–3.63 Å
O ×4 at 0.0383 0.6663 0.0955; neighbours 1 B at 1.37 Å, 1 Zn at 1.94 Å, 2 Ba at 2.72–3.28 Å
O ×4 at 0.6683 0.5400 0.0143; neighbours 1 B at 1.41 Å, 2 Zn at 1.94–1.97 Å, 1 Ba at 2.84 Å
Volume 137.7 Å³ per formula unit, formation energy -655 kcal/mol

---

### Ca2V3O8
Space group P6_3 (No. 173), 26 atoms in the conventional cell
Cell: a = 5.938 Å, c = 10.518 Å
Ca ×2 at 0.6667 0.3333 0.0170; neighbours 6 O at 2.32 Å
Ca ×2 at 0.6667 0.3333 0.4406; neighbours 4 O at 2.15–2.22 Å
V ×6 at 0.6738 0.8120 0.2470; neighbours 6 O at 1.74–2.12 Å
O ×6 at 0.8647 0.1731 0.1508; neighbours 2 V at 1.74–2.12 Å, 1 Ca at 2.32 Å
O ×6 at 0.5327 0.4930 0.8480; neighbours 2 V at 1.92–2.00 Å, 2 Ca at 2.15–2.33 Å
O ×2 at 0.0000 0.0000 0.3465; neighbours 3 V at 1.98 Å
O ×2 at 0.3333 0.6667 0.1518; neighbours 3 V at 2.02 Å, 1 Ca at 2.22 Å
Volume 160.6 Å³ per formula unit, formation energy -825 kcal/mol

---

### Sr3MgTi2O7
Space group Cm (No. 8), 26 atoms in the conventional cell
Cell: a = 5.404 Å, b = 5.402 Å, c = 14.278 Å, β = 99.30 °
Sr ×2 at 0.6514 0.0000 0.3301; neighbours 9 O at 2.34–2.77 Å
Sr ×2 at 0.5393 0.0000 0.0674; neighbours 8 O at 2.56–2.73 Å
Sr ×2 at 0.2262 0.0000 0.5208; neighbours 5 O at 2.61–2.81 Å
Mg ×2 at 0.4302 0.0000 0.8117; neighbours 4 O at 2.05 Å
Ti ×2 at 0.9715 0.0000 0.9086; neighbours 5 O at 1.85–2.01 Å
Ti ×2 at 0.0977 0.0000 0.2040; neighbours 6 O at 1.85–2.31 Å
O ×4 at 0.3409 0.7499 0.1882; neighbours 2 Ti at 1.92 Å, 4 Sr at 2.56–2.77 Å
O ×2 at 0.1543 0.0000 0.3355; neighbours 1 Ti at 1.85 Å, 5 Sr at 2.61–2.71 Å
O ×2 at 0.0276 0.0000 0.0397; neighbours 2 Ti at 1.85–2.31 Å, 4 Sr at 2.73 Å
O ×4 at 0.7026 0.7501 0.8645; neighbours 2 Ti at 2.01 Å, 2 Mg at 2.05 Å
O ×2 at 0.7318 0.0000 0.4958; neighbours 5 Sr at 2.34–2.81 Å
Volume 205.7 Å³ per formula unit, formation energy -900 kcal/mol

---

### Mg2V9O13
Space group C2/m (No. 12), 48 atoms in the conventional cell
Cell: a = 9.776 Å, b = 2.892 Å, c = 16.667 Å, β = 99.61 °
Mg ×4 at 0.7176 0.5000 0.7300; neighbours 6 O at 2.05–2.23 Å
V ×2 at 0.0000 0.5000 0.0000; neighbours 6 O at 2.09 Å
V ×4 at 0.6506 0.0000 0.5414; neighbours 6 O at 2.03–2.11 Å
V ×4 at 0.7571 0.0000 0.9193; neighbours 6 O at 2.03–2.18 Å
V ×4 at 0.9383 0.0000 0.6261; neighbours 6 O at 1.97–2.28 Å
V ×4 at 0.9960 0.0000 0.8327; neighbours 6 O at 1.95–2.24 Å
O ×2 at 0.0000 0.0000 0.5000; neighbours 6 V at 2.10–2.28 Å
O ×4 at 0.8666 0.0000 0.7299; neighbours 2 V at 1.95–1.97 Å, 2 Mg at 2.05 Å
O ×4 at 0.7999 0.5000 0.5772; neighbours 5 V at 2.05–2.11 Å
O ×4 at 0.5849 0.0000 0.6507; neighbours 3 V at 2.03 Å, 2 Mg at 2.22 Å
O ×4 at 0.1296 0.5000 0.8099; neighbours 3 V at 2.03 Å, 2 Mg at 2.23 Å
O ×4 at 0.8858 0.5000 0.8823; neighbours 5 V at 2.06–2.09 Å
O ×4 at 0.1252 0.0000 0.9573; neighbours 6 V at 2.09–2.24 Å
Volume 232.3 Å³ per formula unit, formation energy -1339 kcal/mol